Relaxed crystal structures (computed, from a machine-learned potential, ±0.05 eV per atom)

### K3NaH4
Space group R3m (No. 160), 24 atoms in the conventional cell
Cell: a = 7.699 Å, c = 9.427 Å
K ×9 at 0.3331 0.1665 0.1671; neighbours 6 H at 2.72 Å
Na ×3 at 0.3333 0.6667 0.1690; neighbours 6 H at 2.69–2.75 Å
H ×3 at 0.3333 0.6667 0.6671; neighbours 6 K at 2.72 Å
H ×9 at 0.6644 0.8322 0.3327; neighbours 2 Na at 2.69–2.75 Å, 4 K at 2.72 Å
Volume 161.3 Å³ per formula unit, formation energy -1.90 eV per formula unit

### RuH13C6N4SO8F9
Space group Cc (No. 9), 168 atoms in the conventional cell
Cell: a = 9.225 Å, b = 27.049 Å, c = 7.033 Å, β = 105.08 °
H ×4 at 0.8639 0.8906 0.6232; neighbours 1 O at 1.05 Å
H ×4 at 0.4737 0.8424 0.3639; neighbours 1 N at 1.02 Å
H ×4 at 0.4724 0.8051 0.5482; neighbours 1 N at 1.02 Å
H ×4 at 0.6035 0.8470 0.5753; neighbours 1 N at 1.02 Å
H ×4 at 0.6365 0.9022 0.8272; neighbours 1 N at 1.02 Å
H ×4 at 0.5282 0.9015 0.9801; neighbours 1 N at 1.02 Å
H ×4 at 0.5382 0.9515 0.8529; neighbours 1 N at 1.02 Å
H ×4 at 0.1377 0.9460 0.7094; neighbours 1 N at 1.01 Å
H ×4 at 0.2762 0.9396 0.9069; neighbours 1 N at 1.02 Å
H ×4 at 0.1537 0.8953 0.8389; neighbours 1 N at 1.02 Å
H ×4 at 0.1625 0.8176 0.4525; neighbours 1 N at 1.02 Å
H ×4 at 0.1695 0.8565 0.2760; neighbours 1 N at 1.02 Å
H ×4 at 0.0676 0.8690 0.4281; neighbours 1 N at 1.02 Å
Ru ×4 at 0.3515 0.8867 0.6256; neighbours 1 O at 2.08 Å, 1 S at 2.09 Å, 4 N at 2.10–2.13 Å
C ×4 at 0.3212 0.7665 0.0312; neighbours 3 F at 1.33 Å, 1 C at 1.55 Å
C ×4 at 0.8326 0.8110 0.0417; neighbours 3 F at 1.33 Å, 1 C at 1.55 Å
C ×4 at 0.8616 0.9638 0.2494; neighbours 3 F at 1.33 Å, 1 C at 1.54 Å
C ×4 at 0.3534 0.8190 0.9654; neighbours 2 O at 1.23–1.26 Å, 1 C at 1.55 Å
C ×4 at 0.9022 0.8422 0.9026; neighbours 2 O at 1.23–1.27 Å, 1 C at 1.55 Å
C ×4 at 0.7965 0.9302 0.3844; neighbours 2 O at 1.20–1.31 Å, 1 C at 1.54 Å
S ×4 at 0.3543 0.9472 0.4415; neighbours 2 O at 1.45 Å, 1 Ru at 2.09 Å
N ×4 at 0.4927 0.8404 0.5133; neighbours 3 H at 1.02 Å, 1 Ru at 2.10 Å
N ×4 at 0.5365 0.9139 0.8465; neighbours 3 H at 1.02 Å, 1 Ru at 2.12 Å
N ×4 at 0.2136 0.9215 0.7867; neighbours 3 H at 1.01 Å, 1 Ru at 2.13 Å
N ×4 at 0.1668 0.8541 0.4196; neighbours 3 H at 1.02 Å, 1 Ru at 2.12 Å
O ×4 at 0.4415 0.9915 0.5055; neighbours 1 S at 1.45 Å
O ×4 at 0.2593 0.9495 0.2425; neighbours 1 S at 1.45 Å
O ×4 at 0.3305 0.8227 0.7807; neighbours 1 C at 1.26 Å, 1 Ru at 2.08 Å
O ×4 at 0.3995 0.8503 0.0930; neighbours 1 C at 1.23 Å
O ×4 at 0.0396 0.8456 0.9478; neighbours 1 C at 1.23 Å
O ×4 at 0.8065 0.8620 0.7610; neighbours 1 C at 1.27 Å
O ×4 at 0.6639 0.9226 0.3514; neighbours 1 C at 1.20 Å
O ×4 at 0.9050 0.9122 0.5255; neighbours 1 H at 1.05 Å, 1 C at 1.31 Å
F ×4 at 0.2933 0.7675 0.2084; neighbours 1 C at 1.34 Å
F ×4 at 0.2052 0.7449 0.9068; neighbours 1 C at 1.33 Å
F ×4 at 0.4416 0.7375 0.0465; neighbours 1 C at 1.34 Å
F ×4 at 0.6946 0.7951 0.9560; neighbours 1 C at 1.33 Å
F ×4 at 0.9177 0.7720 0.1124; neighbours 1 C at 1.33 Å
F ×4 at 0.8232 0.8387 0.1967; neighbours 1 C at 1.34 Å
F ×4 at 0.9145 0.9361 0.1254; neighbours 1 C at 1.34 Å
F ×4 at 0.7569 0.9935 0.1438; neighbours 1 C at 1.33 Å
F ×4 at 0.9741 0.9917 0.3524; neighbours 1 C at 1.33 Å
Volume 423.6 Å³ per formula unit, formation energy -44.69 eV per formula unit

### Th3Br
Space group Cm (No. 8), 8 atoms in the conventional cell
Cell: a = 6.544 Å, b = 10.551 Å, c = 3.764 Å, β = 112.43 °
Th ×4 at 0.8018 0.8009 0.3737; neighbours 3 Br at 3.01–3.74 Å
Th ×2 at 0.8982 0.5000 0.7703; neighbours 3 Br at 3.01–3.70 Å
Br ×2 at 0.4984 0.5000 0.9826; neighbours 9 Th at 3.01–3.74 Å
Volume 120.1 Å³ per formula unit, formation energy -1.04 eV per formula unit

### Er3Pd7P4
Space group C2/m (No. 12), 28 atoms in the conventional cell
Cell: a = 15.111 Å, b = 3.933 Å, c = 9.305 Å, β = 125.76 °
Er ×2 at 0.0000 0.5000 0.0000; neighbours 6 P at 2.92 Å, 10 Pd at 3.22–3.41 Å, 4 Er at 3.92 Å
Er ×4 at 0.3195 0.5000 0.3225; neighbours 4 P at 2.88–2.93 Å, 10 Pd at 2.94–3.15 Å, 4 Er at 3.92–4.43 Å
P ×4 at 0.8943 0.5000 0.1815; neighbours 6 Pd at 2.41–2.53 Å, 3 Er at 2.92 Å
P ×4 at 0.8410 0.0000 0.7492; neighbours 5 Pd at 2.42–2.58 Å, 4 Er at 2.88–2.92 Å
Pd ×4 at 0.1692 0.5000 0.4257; neighbours 3 P at 2.50–2.58 Å, 5 Pd at 2.77–3.01 Å, 4 Er at 2.94–3.22 Å
Pd ×4 at 0.0107 0.0000 0.2860; neighbours 3 P at 2.43–2.45 Å, 5 Pd at 2.75–2.87 Å, 4 Er at 2.99–3.24 Å
Pd ×2 at 0.5000 0.0000 0.5000; neighbours 2 P at 2.41 Å, 6 Pd at 2.87–3.01 Å, 4 Er at 2.96 Å
Pd ×4 at 0.1943 0.0000 0.0285; neighbours 4 P at 2.42–2.53 Å, 3 Pd at 2.75–2.83 Å, 5 Er at 2.98–3.41 Å
Volume 224.4 Å³ per formula unit, formation energy -15.15 eV per formula unit

### LiMgZn2
Space group Pmm2 (No. 25), 4 atoms in the conventional cell
Cell: a = 3.365 Å, b = 4.418 Å, c = 4.418 Å
Li ×1 at 0.0000 0.5000 0.8763; neighbours 8 Zn at 2.77 Å, 4 Mg at 3.11–3.13 Å
Mg ×1 at 0.0000 0.0000 0.3731; neighbours 8 Zn at 2.78 Å, 4 Li at 3.11–3.13 Å, 2 Mg at 3.37 Å
Zn ×1 at 0.5000 0.5000 0.3778; neighbours 4 Li at 2.77 Å, 4 Mg at 2.78 Å
Zn ×1 at 0.5000 0.0000 0.8728; neighbours 4 Mg at 2.78 Å, 4 Li at 2.78 Å
Volume 65.7 Å³ per formula unit, formation energy -0.34 eV per formula unit

### Mn3OF5
Space group P1 (No. 1), 18 atoms in the conventional cell
Cell: a = 5.741 Å, b = 5.753 Å, c = 7.393 Å, α = 73.88 °, β = 73.91 °, γ = 72.37 °
Mn ×1 at 0.3431 0.3460 0.1554; neighbours 1 O at 1.81 Å, 5 F at 1.95–2.10 Å
Mn ×1 at 0.6617 0.6735 0.3457; neighbours 1 O at 2.03 Å, 5 F at 2.09–2.20 Å
Mn ×1 at 0.3352 0.3565 0.6793; neighbours 1 O at 2.02 Å, 5 F at 2.10–2.19 Å
Mn ×1 at 0.6406 0.6615 0.8278; neighbours 2 O at 1.79–1.92 Å, 4 F at 1.99–2.24 Å
Mn ×1 at 0.9956 0.0130 0.4999; neighbours 6 F at 2.04–2.20 Å
Mn ×1 at 0.0182 0.9621 0.9928; neighbours 1 O at 2.08 Å, 5 F at 2.08–2.16 Å
O ×1 at 0.5605 0.5856 0.6377; neighbours 3 Mn at 1.79–2.03 Å
O ×1 at 0.3211 0.6524 0.9986; neighbours 3 Mn at 1.81–2.08 Å
F ×1 at 0.3709 0.0106 0.3173; neighbours 3 Mn at 1.95–2.20 Å
F ×1 at 0.9969 0.6438 0.6832; neighbours 3 Mn at 2.02–2.18 Å
F ×1 at 0.1150 0.1082 0.6991; neighbours 3 Mn at 2.04–2.13 Å
F ×1 at 0.4210 0.4459 0.3642; neighbours 3 Mn at 1.99–2.19 Å
F ×1 at 0.7497 0.7502 0.0283; neighbours 3 Mn at 1.99–2.20 Å
F ×1 at 0.9135 0.8925 0.2936; neighbours 3 Mn at 2.05–2.09 Å
F ×1 at 0.2367 0.2146 0.9787; neighbours 3 Mn at 1.98–2.15 Å
F ×1 at 0.6357 0.0379 0.6717; neighbours 3 Mn at 2.09–2.15 Å
F ×1 at 0.9776 0.3728 0.3204; neighbours 3 Mn at 2.10–2.12 Å
F ×1 at 0.7071 0.2731 0.0062; neighbours 3 Mn at 2.05–2.24 Å
Volume 109.3 Å³ per formula unit, formation energy -24.65 eV per formula unit

### MgCu2S2
Space group R3m (No. 160), 15 atoms in the conventional cell
Cell: a = 3.870 Å, c = 20.413 Å
Mg ×3 at 0.3333 0.6667 0.2901; neighbours 4 S at 2.37–2.49 Å
Cu ×3 at 0.3333 0.6667 0.0635; neighbours 4 S at 2.26–2.48 Å
Cu ×3 at 0.6667 0.3333 0.1700; neighbours 3 S at 2.24 Å
S ×3 at 0.0000 0.0000 0.0108; neighbours 3 Cu at 2.48 Å, 3 Mg at 2.49 Å
S ×3 at 0.3333 0.6667 0.1741; neighbours 4 Cu at 2.24–2.26 Å, 1 Mg at 2.37 Å
Volume 88.2 Å³ per formula unit, formation energy -3.70 eV per formula unit

### MgMo2Se2S2
Space group P1 (No. 1), 7 atoms in the conventional cell
Cell: a = 3.219 Å, b = 3.220 Å, c = 15.618 Å, α = 89.83 °, β = 89.75 °, γ = 60.00 °
Mg ×1 at 0.1844 0.1922 0.2399; neighbours 1 S at 2.67 Å, 1 Se at 2.84 Å
Mo ×1 at 0.5245 0.5250 0.9696; neighbours 6 S at 2.41 Å
Mo ×1 at 0.8551 0.8590 0.5303; neighbours 6 Se at 2.51 Å
Se ×1 at 0.1865 0.1916 0.6383; neighbours 3 Mo at 2.51 Å
Se ×1 at 0.1904 0.1929 0.4220; neighbours 3 Mo at 2.51 Å, 1 Mg at 2.84 Å
S ×1 at 0.1894 0.1911 0.0686; neighbours 3 Mo at 2.42 Å, 1 Mg at 2.67 Å
S ×1 at 0.1929 0.1923 0.8714; neighbours 3 Mo at 2.41 Å
Volume 140.2 Å³ per formula unit, formation energy -4.93 eV per formula unit